# Crystal structure (calculated, machine-learned potential, ±0.05 eV per atom)

### NdSm3Sb3
Space group P2_13 (No. 198), 28 atoms in the conventional cell
Cell: a = 9.325 Å
Nd ×4 at 0.0720 0.5720 0.9280
Sm ×4 at 0.8224 0.3224 0.1776
Sm ×4 at 0.9273 0.9273 0.9273
Sm ×4 at 0.8227 0.6773 0.3227
Sb ×12 at 0.7493 0.6249 0.0003
Volume 202.7 Å³ per formula unit, formation energy -9.09 eV per formula unit